Crystal structures (calculated, machine-learned potential, ±1.2 kcal/mol per atom)

Sc11Ge10
Space group I4/mmm (No. 139), 84 atoms in the conventional cell
Cell: a = 10.246 Å, c = 15.144 Å
Sc ×16 at 0.7515 0.5000 0.3120; neighbours 7 Ge at 2.71–3.05 Å, 10 Sc at 3.27–4.06 Å
Sc ×8 at 0.6791 0.6791 0.5000; neighbours 7 Ge at 2.59–3.16 Å, 10 Sc at 3.47–3.67 Å
Sc ×4 at 0.5000 0.5000 0.1651; neighbours 9 Ge at 3.00–3.34 Å, 8 Sc at 3.40–3.50 Å
Sc ×16 at 0.8287 0.5000 0.1024; neighbours 7 Ge at 2.71–2.90 Å, 8 Sc at 3.10–3.64 Å
Ge ×8 at 0.0000 0.3582 0.0000; neighbours 8 Sc at 2.59–3.05 Å
Ge ×4 at 0.5000 0.5000 0.3853; neighbours 9 Sc at 2.81–3.34 Å
Ge ×8 at 0.8742 0.8742 0.5000; neighbours 2 Ge at 2.58 Å, 7 Sc at 2.83–3.09 Å
Ge ×4 at 0.0000 0.5000 0.2500; neighbours 8 Sc at 2.71–2.84 Å
Ge ×16 at 0.7063 0.7063 0.1778; neighbours 1 Ge at 2.53 Å, 8 Sc at 2.71–3.16 Å
Volume 397.5 Å³ per formula unit, formation energy -421 kcal/mol

---

ScGe
Space group C2/m (No. 12), 4 atoms in the conventional cell
Cell: a = 5.254 Å, b = 4.132 Å, c = 3.722 Å, β = 105.42 °
Sc ×2 at 0.5000 0.5000 0.0000; neighbours 8 Ge at 2.78–3.60 Å, 8 Sc at 3.34–4.13 Å
Ge ×2 at 0.0000 0.5000 0.5000; neighbours 8 Sc at 2.78–3.60 Å
Volume 38.9 Å³ per formula unit, formation energy -32 kcal/mol

---

TbScGe
Space group I4/mmm (No. 139), 12 atoms in the conventional cell
Cell: a = 4.220 Å, c = 15.498 Å
Tb ×4 at 0.5000 0.5000 0.1771; neighbours 5 Ge at 3.03–3.08 Å, 4 Sc at 3.46 Å, 8 Tb at 3.74–4.22 Å
Sc ×4 at 0.5000 0.0000 0.5000; neighbours 4 Ge at 2.89 Å, 8 Sc at 2.98–4.22 Å, 4 Tb at 3.46 Å
Ge ×4 at 0.0000 0.0000 0.1273; neighbours 4 Sc at 2.89 Å, 5 Tb at 3.03–3.08 Å
Volume 69.0 Å³ per formula unit, formation energy -57 kcal/mol


Crystal structure (±0.05 eV per atom)

TmScGe
Space group Amm2 (No. 38), 36 atoms in the conventional cell
Cell: a = 6.134 Å, b = 14.473 Å, c = 9.025 Å
Tm ×4 at 0.5000 0.3637 0.6622; neighbours 5 Ge at 2.81–3.24 Å, 6 Sc at 3.07–3.65 Å, 6 Tm at 3.73–4.66 Å
Tm ×2 at 0.5000 0.5000 0.1942; neighbours 5 Ge at 2.80–3.21 Å, 6 Sc at 2.84–3.26 Å, 6 Tm at 3.91–4.66 Å
Tm ×4 at 0.0000 0.6283 0.3678; neighbours 5 Ge at 2.78–3.23 Å, 6 Sc at 3.17–3.68 Å, 6 Tm at 3.71–4.06 Å
Tm ×2 at 0.0000 0.5000 0.7485; neighbours 7 Ge at 2.96–3.30 Å, 4 Sc at 3.57 Å, 6 Tm at 3.73–3.91 Å
Sc ×8 at 0.2507 0.3421 0.0001; neighbours 4 Ge at 2.87–3.14 Å, 4 Sc at 3.06–3.34 Å, 6 Tm at 3.26–3.68 Å
Sc ×4 at 0.5000 0.1778 0.8270; neighbours 5 Tm at 2.84–3.17 Å, 2 Ge at 3.18 Å, 4 Sc at 3.23–3.34 Å
Ge ×4 at 0.2951 0.5000 0.4793; neighbours 1 Ge at 2.51 Å, 6 Tm at 2.78–3.03 Å, 2 Sc at 3.18 Å
Ge ×2 at 0.5000 0.5000 0.8836; neighbours 5 Tm at 2.80–3.30 Å, 4 Sc at 2.94 Å
Ge ×4 at 0.0000 0.2972 0.7049; neighbours 5 Tm at 2.85–3.24 Å, 4 Sc at 3.14 Å
Ge ×2 at 0.0000 0.5000 0.0909; neighbours 4 Sc at 2.87 Å, 5 Tm at 3.09–3.21 Å
Volume 66.8 Å³ per formula unit, formation energy -1.72 eV per formula unit